## Relaxed crystal structures (calculated, ±5 kJ/mol per atom)

### LiMg14Y
Space group P-6m2 (No. 187), 16 atoms in the conventional cell
Cell: a = 6.486 Å, c = 10.242 Å
Li ×1 at 0.6667 0.3333 0.5000; neighbours 12 Mg at 3.12–3.24 Å
Y ×1 at 0.6667 0.3333 0.0000; neighbours 12 Mg at 3.21–3.24 Å
Mg ×3 at 0.6787 0.8394 0.0000; neighbours 10 Mg at 3.13–3.36 Å, 2 Y at 3.24 Å
Mg ×3 at 0.6643 0.8321 0.5000; neighbours 10 Mg at 3.13–3.27 Å, 2 Li at 3.24 Å
Mg ×6 at 0.8320 0.1680 0.2557; neighbours 1 Li at 3.12 Å, 10 Mg at 3.13–3.27 Å, 1 Y at 3.21 Å
Mg ×2 at 0.3333 0.6667 0.2416; neighbours 12 Mg at 3.14–3.25 Å
Volume 373.1 Å³ per formula unit, formation energy -19 kJ/mol

### LiMg6Y
Space group Amm2 (No. 38), 16 atoms in the conventional cell
Cell: a = 5.122 Å, b = 6.576 Å, c = 11.396 Å
Li ×2 at 0.5000 0.5000 0.1608; neighbours 8 Mg at 3.15–3.22 Å, 2 Y at 3.29 Å
Y ×2 at 0.5000 0.0000 0.1662; neighbours 10 Mg at 3.21–3.31 Å, 2 Li at 3.29 Å
Mg ×4 at 0.5000 0.2397 0.4213; neighbours 8 Mg at 3.15–3.42 Å, 1 Li at 3.15 Å, 2 Y at 3.27–3.31 Å
Mg ×4 at 0.0000 0.7421 0.0817; neighbours 8 Mg at 3.15–3.39 Å, 2 Li at 3.15 Å, 2 Y at 3.22 Å
Mg ×2 at 0.0000 0.0000 0.3353; neighbours 10 Mg at 3.16–3.35 Å, 2 Y at 3.21 Å
Mg ×2 at 0.0000 0.5000 0.3315; neighbours 2 Li at 3.22 Å, 10 Mg at 3.25–3.32 Å
Volume 191.9 Å³ per formula unit, formation energy 10 kJ/mol

### Li2MgZn
Space group Immm (No. 71), 8 atoms in the conventional cell
Cell: a = 3.257 Å, b = 4.606 Å, c = 9.442 Å
Li ×4 at 0.0000 0.5000 0.7678; neighbours 2 Zn at 2.73 Å, 4 Li at 2.84 Å, 4 Mg at 3.01–3.18 Å
Mg ×2 at 0.0000 0.0000 0.0000; neighbours 4 Zn at 2.82 Å, 8 Li at 3.01–3.18 Å, 2 Mg at 3.26 Å
Zn ×2 at 0.0000 0.0000 0.5000; neighbours 4 Li at 2.73 Å, 4 Mg at 2.82 Å
Volume 70.8 Å³ per formula unit, formation energy -30 kJ/mol

### LiMg14Zn
Space group P-6m2 (No. 187), 16 atoms in the conventional cell
Cell: a = 6.290 Å, c = 10.176 Å
Li ×1 at 0.6667 0.3333 0.5000; neighbours 12 Mg at 3.15 Å
Mg ×3 at 0.6636 0.8318 0.0000; neighbours 10 Mg at 3.10–3.17 Å, 2 Zn at 3.15 Å
Mg ×3 at 0.6690 0.8345 0.5000; neighbours 10 Mg at 3.12–3.17 Å, 2 Li at 3.15 Å
Mg ×6 at 0.8307 0.1693 0.2452; neighbours 1 Zn at 3.07 Å, 10 Mg at 3.09–3.20 Å, 1 Li at 3.15 Å
Mg ×2 at 0.3333 0.6667 0.2520; neighbours 12 Mg at 3.12–3.15 Å
Zn ×1 at 0.6667 0.3333 0.0000; neighbours 12 Mg at 3.07–3.15 Å
Volume 348.7 Å³ per formula unit, formation energy -7 kJ/mol

### LiMg14Zn
Space group Amm2 (No. 38), 32 atoms in the conventional cell
Cell: a = 10.148 Å, b = 6.321 Å, c = 10.873 Å
Li ×2 at 0.5000 0.0000 0.6667; neighbours 10 Mg at 3.04–3.20 Å
Mg ×2 at 0.0000 0.5000 0.6665; neighbours 12 Mg at 3.13–3.19 Å
Mg ×2 at 0.0000 0.0000 0.6655; neighbours 12 Mg at 3.12–3.20 Å
Mg ×4 at 0.5000 0.2470 0.9118; neighbours 8 Mg at 3.07–3.20 Å, 2 Li at 3.09–3.20 Å, 2 Zn at 3.13–3.16 Å
Mg ×4 at 0.0000 0.2512 0.9179; neighbours 12 Mg at 3.12–3.21 Å
Mg ×8 at 0.2603 0.2479 0.0862; neighbours 1 Zn at 3.02 Å, 1 Li at 3.04 Å, 10 Mg at 3.08–3.21 Å
Mg ×4 at 0.2558 0.5000 0.8326; neighbours 11 Mg at 3.07–3.18 Å, 1 Zn at 3.08 Å
Mg ×4 at 0.2491 0.0000 0.8336; neighbours 11 Mg at 3.11–3.16 Å, 1 Li at 3.13 Å
Zn ×2 at 0.5000 0.5000 0.6648; neighbours 10 Mg at 3.02–3.16 Å
Volume 348.8 Å³ per formula unit, formation energy -10 kJ/mol

### LiMg2Zn
Space group Fm-3m (No. 225), 16 atoms in the conventional cell
Cell: a = 6.613 Å
Li ×4 at 0.0000 0.0000 0.0000; neighbours 8 Mg at 2.86 Å
Mg ×8 at 0.2500 0.2500 0.7500; neighbours 4 Zn at 2.86 Å, 4 Li at 2.86 Å, 6 Mg at 3.31 Å
Zn ×4 at 0.5000 0.5000 0.5000; neighbours 8 Mg at 2.86 Å
Volume 72.3 Å³ per formula unit, formation energy -44 kJ/mol

### Li6Mn2N3
Space group Amm2 (No. 38), 22 atoms in the conventional cell
Cell: a = 3.827 Å, b = 11.031 Å, c = 6.291 Å
Li ×2 at 0.0000 0.5000 0.2098; neighbours 3 N at 2.09–2.13 Å
Li ×4 at 0.0000 0.8783 0.1359; neighbours 3 N at 2.00–2.50 Å
Li ×4 at 0.0000 0.6641 0.9976; neighbours 3 N at 1.98–2.06 Å
Li ×2 at 0.5000 0.5000 0.8679; neighbours 2 N at 1.91 Å
Mn ×4 at 0.5000 0.6887 0.3196; neighbours 2 N at 1.92 Å
N ×2 at 0.0000 0.0000 0.3711; neighbours 7 Li at 1.91–2.13 Å
N ×4 at 0.0000 0.6783 0.3224; neighbours 2 Mn at 1.92 Å, 5 Li at 2.05–2.50 Å
Volume 132.8 Å³ per formula unit, formation energy -413 kJ/mol

### Li7Mn2N3
Space group P6/mmm (No. 191), 12 atoms in the conventional cell
Cell: a = 6.367 Å, c = 3.868 Å
Li ×6 at 0.6731 0.0000 0.0000; neighbours 3 N at 2.08–2.14 Å
Li ×1 at 0.0000 0.0000 0.5000; neighbours 2 N at 1.93 Å
Mn ×2 at 0.6667 0.3333 0.5000; neighbours 2 N at 1.93 Å
N ×1 at 0.0000 0.0000 0.0000; neighbours 8 Li at 1.93–2.08 Å
N ×2 at 0.6667 0.3333 0.0000; neighbours 2 Mn at 1.93 Å, 6 Li at 2.14 Å
Volume 135.8 Å³ per formula unit, formation energy -449 kJ/mol